Relaxed crystal structures (computed, machine-learned potential, ±3 kJ/mol per atom)

Li5CoMn2O8
Space group C2/m (No. 12), 32 atoms in the conventional cell
Cell: a = 9.906 Å, b = 5.645 Å, c = 4.859 Å, β = 108.73 °
Li ×4 at 0.2500 0.2500 0.5000
Li ×4 at 0.2483 0.5000 0.9936
Li ×2 at 0.0000 0.5000 0.5000
Mn ×4 at 0.5000 0.7545 0.0000
Co ×2 at 0.5000 0.5000 0.5000
O ×4 at 0.1135 0.5000 0.2194
O ×8 at 0.1121 0.7625 0.7536
O ×4 at 0.1107 0.0000 0.2419
Volume 128.6 Å³ per formula unit, formation energy -3191 kJ/mol

Li4Co2MnO7
Space group Cm (No. 8), 56 atoms in the conventional cell
Cell: a = 33.257 Å, b = 2.833 Å, c = 5.110 Å, β = 94.76 °
Li ×2 at 0.4986 0.0000 0.5075
Li ×2 at 0.4245 0.5000 0.6256
Li ×2 at 0.3563 0.0000 0.8205
Li ×2 at 0.2852 0.5000 0.9226
Li ×2 at 0.2193 0.0000 0.0434
Li ×2 at 0.0759 0.0000 0.3438
Li ×2 at 0.1445 0.5000 0.2209
Li ×2 at 0.2853 0.0000 0.4251
Mn ×2 at 0.4990 0.5000 0.0110
Mn ×2 at 0.1428 0.0000 0.7223
Co ×2 at 0.4284 0.0000 0.1288
Co ×2 at 0.3523 0.5000 0.3212
Co ×2 at 0.2203 0.5000 0.5336
Co ×2 at 0.0702 0.5000 0.8583
O ×2 at 0.0306 0.5000 0.1776
O ×2 at 0.4631 0.5000 0.2871
O ×2 at 0.3952 0.0000 0.4061
O ×2 at 0.3260 0.5000 0.6042
O ×2 at 0.2481 0.0000 0.7370
O ×2 at 0.1079 0.0000 0.0103
O ×2 at 0.1728 0.5000 0.8848
O ×2 at 0.4663 0.0000 0.8553
O ×2 at 0.3989 0.5000 0.9634
O ×2 at 0.3250 0.0000 0.1201
O ×2 at 0.2470 0.5000 0.2504
O ×2 at 0.1758 0.0000 0.4448
O ×2 at 0.0304 0.0000 0.7215
O ×2 at 0.1096 0.5000 0.5528
Volume 120.0 Å³ per formula unit, formation energy -2449 kJ/mol

---

Relaxed crystal structures (±0.7 kcal/mol per atom)

### Li7CoMn4O12
Space group Cm (No. 8), 48 atoms in the conventional cell
Cell: a = 5.190 Å, b = 2.796 Å, c = 29.184 Å, β = 93.41 °
Li ×2 at 0.6493 0.0000 0.9182
Li ×2 at 0.5037 0.5000 0.7516
Li ×2 at 0.3583 0.0000 0.5848
Li ×2 at 0.2207 0.5000 0.4131
Li ×2 at 0.4594 0.5000 0.2474
Li ×2 at 0.3011 0.0000 0.0851
Li ×2 at 0.3419 0.0000 0.3307
Mn ×2 at 0.4735 0.5000 0.0008
Mn ×2 at 0.5310 0.5000 0.5026
Mn ×2 at 0.8265 0.5000 0.8347
Mn ×2 at 0.6812 0.0000 0.6687
Co ×2 at 0.1500 0.5000 0.1622
O ×2 at 0.8311 0.5000 0.9618
O ×2 at 0.6837 0.0000 0.7960
O ×2 at 0.5371 0.5000 0.6303
O ×2 at 0.3757 0.0000 0.4665
O ×2 at 0.1555 0.5000 0.2857
O ×2 at 0.4687 0.5000 0.1277
O ×2 at 0.4698 0.5000 0.8733
O ×2 at 0.8238 0.5000 0.7075
O ×2 at 0.6779 0.0000 0.5417
O ×2 at 0.5284 0.5000 0.3758
O ×2 at 0.3322 0.0000 0.1949
O ×2 at 0.1185 0.5000 0.0389
Volume 211.4 Å³ per formula unit, formation energy -1069 kcal/mol

---

### Li7CoMn4O12
Space group P-1 (No. 2), 48 atoms in the conventional cell
Cell: a = 2.856 Å, b = 5.818 Å, c = 24.232 Å, α = 90.30 °, β = 90.34 °, γ = 91.22 °
Li ×2 at 0.4822 0.7487 0.2489
Li ×1 at 0.0000 0.0000 0.0000
Li ×1 at 0.0000 0.5000 0.5000
Li ×2 at 0.4833 0.2444 0.2494
Li ×2 at 0.9872 0.0054 0.3258
Li ×2 at 0.0019 0.5149 0.8265
Li ×2 at 0.5065 0.7520 0.9169
Li ×2 at 0.4918 0.2444 0.4153
Mn ×2 at 0.0267 0.9968 0.8297
Mn ×2 at 0.4952 0.7470 0.4157
Mn ×2 at 0.9869 0.4905 0.3281
Mn ×2 at 0.5090 0.2554 0.9169
Co ×1 at 0.0000 0.5000 0.0000
Co ×1 at 0.0000 0.0000 0.5000
O ×2 at 0.5173 0.7799 0.8334
O ×2 at 0.4800 0.2748 0.3330
O ×2 at 0.0535 0.0141 0.9134
O ×2 at 0.9895 0.5170 0.4123
O ×2 at 0.9805 0.9954 0.2435
O ×2 at 0.0164 0.5012 0.7445
O ×2 at 0.4669 0.7714 0.1648
O ×2 at 0.5051 0.2792 0.6648
O ×2 at 0.0340 0.5045 0.0797
O ×2 at 0.9996 0.0286 0.5877
O ×2 at 0.4907 0.2759 0.9978
O ×2 at 0.4959 0.7506 0.4932
Volume 201.3 Å³ per formula unit, formation energy -1151 kcal/mol

---

### Li9Co5Mn2O16
Space group P1 (No. 1), 32 atoms in the conventional cell
Cell: a = 5.609 Å, b = 5.692 Å, c = 9.373 Å, α = 80.47 °, β = 89.88 °, γ = 60.56 °
Li ×1 at 0.1223 0.7410 0.7330
Li ×1 at 0.2426 0.0053 0.4920
Li ×1 at 0.3711 0.2601 0.2688
Li ×1 at 0.5035 0.5011 0.0061
Li ×1 at 0.6304 0.7459 0.7429
Li ×1 at 0.7579 0.9938 0.4923
Li ×1 at 0.8723 0.2531 0.2624
Li ×1 at 0.9980 0.5001 0.0044
Li ×1 at 0.2425 0.5057 0.4947
Mn ×1 at 0.0036 0.9979 0.0024
Mn ×1 at 0.6165 0.2554 0.7427
Co ×1 at 0.8762 0.7499 0.2525
Co ×1 at 0.5015 0.9999 0.0002
Co ×1 at 0.1259 0.2497 0.7483
Co ×1 at 0.7509 0.4991 0.4992
Co ×1 at 0.3749 0.7497 0.2528
O ×1 at 0.8075 0.8959 0.8823
O ×1 at 0.9254 0.1456 0.6311
O ×1 at 0.0365 0.4018 0.3738
O ×1 at 0.1751 0.6512 0.1284
O ×1 at 0.3013 0.8952 0.8842
O ×1 at 0.4380 0.1308 0.6398
O ×1 at 0.5594 0.4019 0.3741
O ×1 at 0.6724 0.6570 0.1277
O ×1 at 0.4603 0.5965 0.6306
O ×1 at 0.5763 0.8475 0.3702
O ×1 at 0.6997 0.1047 0.1164
O ×1 at 0.8259 0.3459 0.8733
O ×1 at 0.9405 0.5957 0.6275
O ×1 at 0.0668 0.8674 0.3617
O ×1 at 0.1985 0.1051 0.1161
O ×1 at 0.3260 0.3501 0.8679
Volume 255.9 Å³ per formula unit, formation energy -1397 kcal/mol

---

### Li9Co5Mn2O16
Space group P1 (No. 1), 32 atoms in the conventional cell
Cell: a = 5.608 Å, b = 5.655 Å, c = 9.529 Å, α = 91.01 °, β = 98.51 °, γ = 119.39 °
Li ×1 at 0.7602 0.8620 0.2725
Li ×1 at 0.7611 0.6339 0.7277
Li ×1 at 0.7601 0.3823 0.2654
Li ×1 at 0.2490 0.3682 0.2673
Li ×1 at 0.2407 0.1169 0.7292
Li ×1 at 0.2370 0.8584 0.2710
Li ×1 at 0.7501 0.1342 0.7338
Li ×1 at 0.2376 0.6283 0.7345
Li ×1 at 0.0000 0.7485 0.5004
Mn ×1 at 0.0005 0.0020 0.9999
Mn ×1 at 0.5005 0.5022 0.9998
Co ×1 at 0.0008 0.5023 0.9998
Co ×1 at 0.9995 0.2491 0.5000
Co ×1 at 0.4993 0.2487 0.4996
Co ×1 at 0.5009 0.0023 0.9997
Co ×1 at 0.4996 0.7490 0.5006
O ×1 at 0.8719 0.1922 0.1066
O ×1 at 0.8632 0.9453 0.6120
O ×1 at 0.8560 0.6610 0.1189
O ×1 at 0.3729 0.6918 0.1076
O ×1 at 0.3716 0.4381 0.6086
O ×1 at 0.3746 0.1947 0.1084
O ×1 at 0.8623 0.4216 0.6121
O ×1 at 0.3891 0.9463 0.6114
O ×1 at 0.6096 0.5522 0.3895
O ×1 at 0.6284 0.3134 0.8921
O ×1 at 0.6277 0.0589 0.3909
O ×1 at 0.1352 0.0758 0.3864
O ×1 at 0.1286 0.8128 0.8913
O ×1 at 0.1371 0.5535 0.3896
O ×1 at 0.6274 0.8092 0.8909
O ×1 at 0.1476 0.3448 0.8824
Volume 259.0 Å³ per formula unit, formation energy -1367 kcal/mol

---

### Li7CoMn4O12
Space group P1 (No. 1), 48 atoms in the conventional cell
Cell: a = 5.770 Å, b = 7.616 Å, c = 9.898 Å, α = 77.51 °, β = 73.83 °, γ = 78.79 °
Li ×1 at 0.8324 0.6671 0.0013
Li ×1 at 0.8351 0.6667 0.4983
Li ×1 at 0.3332 0.1667 0.7457
Li ×1 at 0.3383 0.1626 0.2504
Li ×1 at 0.8287 0.1675 0.7495
Li ×1 at 0.8354 0.1647 0.2519
Li ×1 at 0.6650 0.8480 0.7470
Li ×1 at 0.6705 0.8400 0.2498
Li ×1 at 0.9988 0.4962 0.7496
Li ×1 at 0.9984 0.4867 0.2547
Li ×1 at 0.5032 0.0054 0.9934
Li ×1 at 0.4998 0.0067 0.4960
Li ×1 at 0.1606 0.3286 0.5053
Li ×1 at 0.1648 0.3276 0.0056
Mn ×1 at 0.9977 0.0034 0.9996
Mn ×1 at 0.9967 0.0019 0.5013
Mn ×1 at 0.6708 0.3295 0.0003
Mn ×1 at 0.6659 0.3276 0.5029
Mn ×1 at 0.1626 0.8375 0.7497
Mn ×1 at 0.1697 0.8361 0.2487
Mn ×1 at 0.5018 0.4980 0.7507
Mn ×1 at 0.5043 0.4953 0.2506
Co ×1 at 0.3355 0.6699 0.4980
Co ×1 at 0.3333 0.6652 0.0001
O ×1 at 0.0055 0.7663 0.6287
O ×1 at 0.0057 0.7711 0.1248
O ×1 at 0.6631 0.5621 0.8746
O ×1 at 0.6622 0.5618 0.3734
O ×1 at 0.1837 0.5922 0.8597
O ×1 at 0.1858 0.5911 0.3567
O ×1 at 0.4824 0.7435 0.6428
O ×1 at 0.4861 0.7381 0.1383
O ×1 at 0.8604 0.9129 0.8763
O ×1 at 0.8675 0.9098 0.3732
O ×1 at 0.8026 0.4221 0.6244
O ×1 at 0.8066 0.4191 0.1245
O ×1 at 0.3551 0.4170 0.6273
O ×1 at 0.3611 0.4082 0.1278
O ×1 at 0.3057 0.9227 0.8734
O ×1 at 0.3304 0.9153 0.3624
O ×1 at 0.5049 0.2716 0.8774
O ×1 at 0.5032 0.2698 0.3772
O ×1 at 0.1590 0.0635 0.6265
O ×1 at 0.1635 0.0628 0.1224
O ×1 at 0.6585 0.1008 0.6159
O ×1 at 0.6868 0.0912 0.1072
O ×1 at 0.9817 0.2423 0.8919
O ×1 at 0.9761 0.2459 0.3930
Volume 201.8 Å³ per formula unit, formation energy -1169 kcal/mol

---

### Li3CoMnO5
Space group C2/m (No. 12), 40 atoms in the conventional cell
Cell: a = 5.028 Å, b = 2.794 Å, c = 24.235 Å, β = 91.92 °
Li ×2 at 0.5000 0.0000 0.5000
Li ×4 at 0.4301 0.5000 0.7024
Li ×4 at 0.3264 0.0000 0.8978
Li ×2 at 0.5000 0.5000 0.0000
Mn ×4 at 0.2834 0.5000 0.3995
Co ×4 at 0.1164 0.5000 0.7961
O ×4 at 0.1621 0.0000 0.4468
O ×4 at 0.0938 0.5000 0.6471
O ×4 at 0.4532 0.5000 0.8362
O ×4 at 0.3407 0.0000 0.0545
O ×4 at 0.2215 0.5000 0.2460
Volume 85.1 Å³ per formula unit, formation energy -413 kcal/mol

---

### Li4Co2MnO7
Space group Cm (No. 8), 56 atoms in the conventional cell
Cell: a = 9.516 Å, b = 2.807 Å, c = 17.008 Å, β = 96.09 °
Li ×2 at 0.7892 0.5000 0.0711
Li ×2 at 0.8571 0.0000 0.2113
Li ×2 at 0.9270 0.5000 0.3532
Li ×2 at 0.9986 0.0000 0.4961
Li ×2 at 0.5704 0.0000 0.6525
Li ×2 at 0.6342 0.5000 0.7948
Li ×2 at 0.7193 0.0000 0.9190
Li ×2 at 0.9243 0.5000 0.8550
Mn ×2 at 0.5048 0.5000 0.9970
Mn ×2 at 0.7843 0.5000 0.5711
Co ×2 at 0.5725 0.0000 0.1449
Co ×2 at 0.6433 0.5000 0.2860
Co ×2 at 0.7139 0.0000 0.4270
Co ×2 at 0.8520 0.0000 0.7172
O ×2 at 0.6319 0.0000 0.0417
O ×2 at 0.7002 0.5000 0.1823
O ×2 at 0.7709 0.0000 0.3236
O ×2 at 0.8429 0.5000 0.4643
O ×2 at 0.9127 0.0000 0.6036
O ×2 at 0.9777 0.5000 0.7459
O ×2 at 0.5734 0.5000 0.9050
O ×2 at 0.9456 0.0000 0.1092
O ×2 at 0.5162 0.0000 0.2502
O ×2 at 0.5872 0.5000 0.3915
O ×2 at 0.6547 0.0000 0.5326
O ×2 at 0.7223 0.5000 0.6710
O ×2 at 0.7810 0.0000 0.8119
O ×2 at 0.8761 0.5000 0.9710
Volume 112.9 Å³ per formula unit, formation energy -612 kcal/mol

---

### Li9Co5Mn2O16
Space group Cm (No. 8), 64 atoms in the conventional cell
Cell: a = 14.761 Å, b = 2.812 Å, c = 12.488 Å, β = 91.32 °
Li ×2 at 0.0640 0.5000 0.1985
Li ×2 at 0.1872 0.5000 0.5476
Li ×2 at 0.3116 0.5000 0.9427
Li ×2 at 0.4401 0.5000 0.3345
Li ×2 at 0.0540 0.0000 0.6577
Li ×2 at 0.1892 0.0000 0.0707
Li ×2 at 0.3197 0.0000 0.4401
Li ×2 at 0.4423 0.0000 0.8042
Li ×2 at 0.4939 0.0000 0.4959
Mn ×2 at 0.4999 0.5000 0.0018
Mn ×2 at 0.2503 0.0000 0.7495
Co ×2 at 0.1232 0.0000 0.3768
Co ×2 at 0.3750 0.0000 0.1264
Co ×2 at 0.1249 0.5000 0.8763
Co ×2 at 0.2503 0.5000 0.2500
Co ×2 at 0.3770 0.5000 0.6229
O ×2 at 0.0892 0.5000 0.0239
O ×2 at 0.2116 0.5000 0.3925
O ×2 at 0.3348 0.5000 0.7795
O ×2 at 0.4632 0.5000 0.1457
O ×2 at 0.1001 0.0000 0.5178
O ×2 at 0.2115 0.0000 0.8986
O ×2 at 0.3372 0.0000 0.2692
O ×2 at 0.4594 0.0000 0.6536
O ×2 at 0.0405 0.5000 0.3461
O ×2 at 0.1626 0.5000 0.7301
O ×2 at 0.2893 0.5000 0.1026
O ×2 at 0.3998 0.5000 0.4789
O ×2 at 0.0380 0.0000 0.8558
O ×2 at 0.1637 0.0000 0.2260
O ×2 at 0.2852 0.0000 0.6084
O ×2 at 0.4120 0.0000 0.9757
Volume 259.1 Å³ per formula unit, formation energy -1359 kcal/mol